Relaxed crystal structures (calculated, ±5 kJ/mol per atom)

Yb3Pb
Space group Pm-3m (No. 221), 4 atoms in the conventional cell
Cell: a = 4.932 Å
Yb ×3; neighbours 4 Pb at 3.49 Å, 8 Yb at 3.49 Å
Pb ×1; neighbours 12 Yb at 3.49 Å
Volume 120.0 Å³ per formula unit, formation energy -169 kJ/mol

YbPb3
Space group Pm-3m (No. 221), 4 atoms in the conventional cell
Cell: a = 4.823 Å
Yb ×1; neighbours 12 Pb at 3.41 Å
Pb ×3; neighbours 4 Yb at 3.41 Å, 8 Pb at 3.41 Å
Volume 112.2 Å³ per formula unit, formation energy -164 kJ/mol

YbZnPb
Space group P6_3mc (No. 186), 6 atoms in the conventional cell
Cell: a = 4.695 Å, c = 7.509 Å
Yb ×2; neighbours 6 Zn at 3.07–3.56 Å, 6 Pb at 3.18–3.43 Å, 2 Yb at 3.75 Å
Zn ×2; neighbours 4 Pb at 2.79–3.10 Å, 6 Yb at 3.07–3.56 Å
Pb ×2; neighbours 4 Zn at 2.79–3.10 Å, 6 Yb at 3.18–3.43 Å
Volume 71.7 Å³ per formula unit, formation energy -142 kJ/mol

ZnPb3
Space group I4/mmm (No. 139), 8 atoms in the conventional cell
Cell: a = 4.763 Å, c = 9.459 Å
Zn ×2
Pb ×4; neighbours 8 Pb at 3.36 Å
Pb ×2; neighbours 8 Pb at 3.36 Å
Volume 107.3 Å³ per formula unit, formation energy 52 kJ/mol

ZnPb3
Space group P6_3/mmc (No. 194), 8 atoms in the conventional cell
Cell: a = 6.723 Å, c = 5.459 Å
Zn ×2; neighbours 6 Pb at 3.33 Å
Pb ×6; neighbours 8 Pb at 3.29–3.43 Å, 2 Zn at 3.33 Å
Volume 106.8 Å³ per formula unit, formation energy 53 kJ/mol

ZrPb
Space group Fm-3m (No. 225), 8 atoms in the conventional cell
Cell: a = 5.850 Å
Zr ×4; neighbours 6 Pb at 2.92 Å, 12 Zr at 4.14 Å
Pb ×4; neighbours 6 Zr at 2.92 Å
Volume 50.0 Å³ per formula unit, formation energy -43 kJ/mol

Relaxed crystal structures (±0.05 eV/atom)

### Zr3Pb
Space group I4/mmm (No. 139), 8 atoms in the conventional cell
Cell: a = 4.344 Å, c = 9.515 Å
Zr ×4 at 0.5000 0.0000 0.7500
Zr ×2 at 0.0000 0.0000 0.5000
Pb ×2 at 0.0000 0.0000 0.0000
Volume 89.8 Å³ per formula unit, formation energy -0.254 eV/atom

### Pd
Space group P6_3/mmc (No. 194), 4 atoms in the conventional cell
Cell: a = 2.733 Å, c = 9.011 Å
Pd ×2 at 0.0000 0.0000 0.0000
Pd ×2 at 0.3333 0.6667 0.2500
Volume 14.6 Å³ per formula unit, formation energy 0.012 eV/atom